Crystal structure (calculated, machine-learned potential, ±5 kJ/mol per atom)

DyB12
Space group Fm-3m (No. 225), 52 atoms in the conventional cell
Cell: a = 7.465 Å
Dy ×4 at 0.5000 0.5000 0.0000
B ×48 at 0.6690 0.1690 0.0000
Volume 104.0 Å³ per formula unit, formation energy -323 kJ/mol
Same arrangement of atoms: LuB12, TiB12, EuB12, NpB12